Relaxed crystal structure (calculated, ±0.05 eV/atom)

SrWN3
Space group P1 (No. 1), 10 atoms in the conventional cell
Cell: a = 3.665 Å, b = 6.289 Å, c = 6.563 Å, α = 109.36 °, β = 96.15 °, γ = 91.40 °
Sr ×1; neighbours 8 N at 2.57–2.91 Å
Sr ×1; neighbours 8 N at 2.55–3.10 Å
W ×1; neighbours 5 N at 1.78–2.10 Å
W ×1; neighbours 5 N at 1.78–2.05 Å
N ×1; neighbours 2 W at 1.85–2.05 Å, 2 Sr at 2.62 Å
N ×1; neighbours 1 N at 1.47 Å, 2 W at 2.05–2.10 Å, 2 Sr at 2.57–2.81 Å
N ×1; neighbours 1 W at 1.78 Å, 4 Sr at 2.63–2.82 Å
N ×1; neighbours 1 N at 1.47 Å, 2 W at 2.03 Å, 2 Sr at 2.66–2.96 Å
N ×1; neighbours 1 W at 1.78 Å, 4 Sr at 2.55–3.10 Å
N ×1; neighbours 2 W at 1.85–2.06 Å, 2 Sr at 2.63–2.67 Å
Volume 70.8 Å³ per formula unit, formation energy -0.618 eV/atom